## Mg14GaBO16 polymorphs (computed, ±20 kJ/mol)

a) P4mm, 297.7 Å³ per formula unit, relative energy 59.8 kJ/mol
   Mg: 6 O at 1.92–2.25 Å
   Ga: 6 O at 1.98–2.08 Å
   B: 1 O at 1.33 Å
   O: 4 to 6 Mg at 1.92–2.25 Å, 0 to 2 Ga at 1.98–2.08 Å, 0 to 1 B at 1.33 Å

b) Pmm2, 297.9 Å³ per formula unit, relative energy 0.0 kJ/mol
   Mg: 6 O at 1.95–2.28 Å
   Ga: 6 O at 1.86–2.09 Å
   B: 1 O at 1.32 Å
   O: 4 to 6 Mg at 1.95–2.28 Å, 0 to 2 Ga at 1.86–2.09 Å, 0 to 1 B at 1.32 Å

* * *

## Crystal structure (±0.7 kcal/mol per atom)

### Ga4B2O9
Space group C2 (No. 5), 60 atoms in the conventional cell
Cell: a = 16.403 Å, b = 5.515 Å, c = 11.552 Å, β = 134.61 °
Ga ×4 at 0.4840 0.5130 0.1118; neighbours 5 O at 1.84–1.95 Å
Ga ×4 at 0.7040 0.1984 0.4216; neighbours 4 O at 1.82–1.89 Å
Ga ×4 at 0.2593 0.7498 0.0326; neighbours 5 O at 1.82–1.98 Å
Ga ×4 at 0.2534 0.0238 0.2617; neighbours 4 O at 1.79–1.91 Å
B ×4 at 0.2962 0.5039 0.2943; neighbours 3 O at 1.36–1.41 Å
B ×4 at 0.4810 0.0009 0.1878; neighbours 3 O at 1.34–1.42 Å
O ×4 at 0.5433 0.2227 0.2471; neighbours 1 B at 1.42 Å, 2 Ga at 1.89–1.95 Å
O ×4 at 0.4602 0.7948 0.7680; neighbours 1 B at 1.34 Å, 1 Ga at 1.84 Å
O ×4 at 0.3024 0.7273 0.2414; neighbours 1 B at 1.41 Å, 2 Ga at 1.91–1.98 Å
O ×4 at 0.6905 0.2930 0.7539; neighbours 1 B at 1.37 Å, 1 Ga at 1.82 Å
O ×4 at 0.2725 0.9810 0.4385; neighbours 3 Ga at 1.82–1.85 Å
O ×4 at 0.3403 0.5038 0.0480; neighbours 3 Ga at 1.82–1.91 Å
O ×4 at 0.3644 0.0084 0.0864; neighbours 1 B at 1.37 Å, 2 Ga at 1.96 Å
O ×4 at 0.2740 0.4905 0.3873; neighbours 1 B at 1.36 Å, 1 Ga at 1.85 Å
O ×4 at 0.1007 0.9890 0.1103; neighbours 3 Ga at 1.79–1.93 Å
Volume 186.0 Å³ per formula unit, formation energy -815 kcal/mol

* * *

## NaGaH3BP2O10 polymorphs (±12 kJ/mol)

a) C2, 169.0 Å³ per formula unit, energy above the lowest 0.0 kJ/mol
   Na: 8 O at 2.45–2.61 Å
   Ga: 6 O at 1.91–2.00 Å
   B: 4 O at 1.46–1.47 Å
   P: 4 O at 1.50–1.57 Å
   H: 1 O at 0.97–1.04 Å
   O: 0 to 1 P at 1.50–1.57 Å, 0 to 1 Ga at 1.91–2.00 Å, 0 to 1 Na at 2.45–2.61 Å, 0 to 1 B at 1.46–1.47 Å, 0 to 1 H at 0.97–1.04 Å

b) P1, 203.2 Å³ per formula unit, energy above the lowest 303.0 kJ/mol
   Na: 4 to 5 O at 2.28–2.92 Å
   Ga: 6 O at 1.93–2.04 Å
   B: 2 to 3 O at 1.24–1.40 Å
   P: 4 O at 1.49–1.62 Å
   H: 1 O at 0.97–1.01 Å
   O: 0 to 1 H at 0.97–1.01 Å, 0 to 1 P at 1.49–1.62 Å, 0 to 1 Ga at 1.93–2.04 Å, 0 to 1 B at 1.24–1.40 Å, 0 to 1 Na at 2.28–2.92 Å

* * *

## Crystal structures (±0.7 kcal/mol per atom)

Ni2GaBO5
Space group Pbam (No. 55), 36 atoms in the conventional cell
Cell: a = 9.199 Å, b = 12.109 Å, c = 2.951 Å
Ga ×4 at 0.2384 0.6159 0.5000; neighbours 6 O at 1.92–2.06 Å
Ni ×4 at 0.9991 0.7817 0.0000; neighbours 6 O at 1.96–2.11 Å
Ni ×2 at 0.0000 0.5000 0.0000; neighbours 6 O at 2.01–2.09 Å
Ni ×2 at 0.5000 0.5000 0.5000; neighbours 6 O at 2.04–2.07 Å
B ×4 at 0.2714 0.8610 0.5000; neighbours 3 O at 1.37 Å
O ×4 at 0.1519 0.4592 0.5000; neighbours 1 B at 1.38 Å, 1 Ga at 2.06 Å, 2 Ni at 2.09 Å
O ×4 at 0.1096 0.6434 0.0000; neighbours 2 Ga at 1.92 Å, 2 Ni at 1.96–2.01 Å
O ×4 at 0.1225 0.8596 0.5000; neighbours 1 B at 1.37 Å, 3 Ni at 2.04–2.09 Å
O ×4 at 0.3797 0.5782 0.0000; neighbours 2 Ga at 2.02 Å, 3 Ni at 2.02–2.07 Å
O ×4 at 0.3461 0.7619 0.5000; neighbours 1 B at 1.38 Å, 1 Ga at 2.03 Å, 2 Ni at 2.11 Å
Volume 82.2 Å³ per formula unit, formation energy -415 kcal/mol

Ga4B2O9
Space group Cm (No. 8), 60 atoms in the conventional cell
Cell: a = 15.102 Å, b = 5.716 Å, c = 10.794 Å, β = 134.02 °
Ga ×4 at 0.2520 0.7491 0.5012; neighbours 6 O at 1.84–2.04 Å
Ga ×2 at 0.6568 0.0000 0.6328; neighbours 5 O at 1.84–2.08 Å
Ga ×2 at 0.3283 0.0000 0.3413; neighbours 4 O at 1.80–1.87 Å
Ga ×4 at 0.2556 0.2527 0.0088; neighbours 6 O at 1.85–2.05 Å
Ga ×2 at 0.5233 0.0000 0.7337; neighbours 5 O at 1.82–2.05 Å
Ga ×2 at 0.5102 0.0000 0.1765; neighbours 4 O at 1.78–1.90 Å
B ×2 at 0.5010 0.5000 0.2127; neighbours 3 O at 1.35–1.39 Å
B ×2 at 0.5015 0.5000 0.7766; neighbours 3 O at 1.37 Å
B ×2 at 0.7372 0.5000 0.7369; neighbours 3 O at 1.36–1.38 Å
B ×2 at 0.2153 0.5000 0.2204; neighbours 4 O at 1.43–1.53 Å
O ×4 at 0.7265 0.2921 0.6621; neighbours 1 B at 1.38 Å, 2 Ga at 1.88–2.04 Å
O ×4 at 0.2684 0.7131 0.3398; neighbours 1 B at 1.53 Å, 2 Ga at 1.87–1.93 Å
O ×2 at 0.7029 0.0000 0.8499; neighbours 4 Ga at 1.92–2.05 Å
O ×2 at 0.2967 0.0000 0.1470; neighbours 3 Ga at 1.80–1.85 Å
O ×2 at 0.6239 0.5000 0.3515; neighbours 1 B at 1.35 Å, 2 Ga at 2.02 Å
O ×2 at 0.3755 0.5000 0.6561; neighbours 1 B at 1.37 Å, 2 Ga at 1.99 Å
O ×4 at 0.4357 0.2914 0.1396; neighbours 1 B at 1.39 Å, 2 Ga at 1.89–2.03 Å
O ×4 at 0.5684 0.7052 0.8389; neighbours 1 B at 1.38 Å, 2 Ga at 1.88–2.05 Å
O ×2 at 0.7590 0.5000 0.8822; neighbours 1 B at 1.36 Å, 2 Ga at 2.01 Å
O ×2 at 0.2590 0.5000 0.1335; neighbours 1 B at 1.48 Å, 2 Ga at 1.93 Å
O ×2 at 0.6367 0.0000 0.4214; neighbours 4 Ga at 1.90–2.08 Å
O ×2 at 0.3585 0.0000 0.6031; neighbours 3 Ga at 1.82–1.84 Å
O ×2 at 0.4973 0.0000 0.5339; neighbours 3 Ga at 1.84–1.91 Å
O ×2 at 0.0835 0.5000 0.1008; neighbours 1 B at 1.43 Å, 1 Ga at 1.78 Å
Volume 167.5 Å³ per formula unit, formation energy -827 kcal/mol

* * *

## Crystal structure (±3 kJ/mol per atom)

SrGaBO4
Space group Pbam (No. 55), 56 atoms in the conventional cell
Cell: a = 8.990 Å, b = 15.373 Å, c = 5.901 Å
Sr ×4 at 0.2136 0.9796 0.0000; neighbours 7 O at 2.46–2.99 Å
Sr ×4 at 0.4277 0.6210 0.5000; neighbours 7 O at 2.48–3.00 Å
Ga ×8 at 0.0382 0.6536 0.2507; neighbours 4 O at 1.81–1.85 Å
B ×4 at 0.2937 0.9253 0.5000; neighbours 3 O at 1.36–1.38 Å
B ×4 at 0.9818 0.8128 0.0000; neighbours 3 O at 1.36–1.38 Å
O ×4 at 0.6548 0.8546 0.5000; neighbours 2 Ga at 1.81 Å, 1 Sr at 2.48 Å
O ×4 at 0.1233 0.6079 0.0000; neighbours 2 Ga at 1.81 Å, 1 Sr at 2.46 Å
O ×4 at 0.5292 0.4011 0.0000; neighbours 1 B at 1.36 Å, 4 Sr at 2.47–3.00 Å
O ×8 at 0.5109 0.2691 0.7954; neighbours 1 B at 1.38 Å, 1 Ga at 1.85 Å, 1 Sr at 2.49 Å
O ×8 at 0.8595 0.5963 0.7039; neighbours 1 B at 1.38 Å, 1 Ga at 1.85 Å, 1 Sr at 2.48 Å
O ×4 at 0.8393 0.0323 0.5000; neighbours 1 B at 1.36 Å, 4 Sr at 2.49–2.99 Å
Volume 101.9 Å³ per formula unit, formation energy -1914 kJ/mol

* * *

## GaBO3 polymorphs (±3 kJ/mol)

a) P1, 57.5 Å³ per formula unit, relative energy 74.4 kJ/mol; a = 3.143 Å, b = 4.500 Å, c = 4.782 Å, α = 113.4 °, β = 101.8 °, γ = 102.0 °
   Ga (0.081, 0.712, 0.538): 4 O at 1.79–1.89 Å
   B (0.606, 0.439, 0.875): 3 O at 1.33–1.45 Å
   O (0.945, 0.678, 0.142): 1 B at 1.34 Å, 1 Ga at 1.79 Å
   O (0.320, 0.151, 0.838): 1 B at 1.33 Å, 1 Ga at 1.79 Å
   O (0.548, 0.519, 0.607): 1 B at 1.45 Å, 2 Ga at 1.88 Å
b) R-3c, 42.2 Å³ per formula unit, relative energy 0.0 kJ/mol; a = 4.555 Å, c = 14.108 Å
   Ga (0.333, 0.667, 0.167): 6 O at 1.98 Å
   B (0.667, 0.333, 0.083): 3 O at 1.37 Å
   O (0.365, 0.333, 0.083): 1 B at 1.37 Å, 2 Ga at 1.98 Å